Crystal structures (calculated, ±0.05 eV/atom)

### Cu3PSe2S2
Space group Pmn2_1 (No. 31), 16 atoms in the conventional cell
Cell: a = 7.374 Å, b = 6.498 Å, c = 6.238 Å
Cu ×2 at 0.0000 0.8343 0.5288
Cu ×4 at 0.2556 0.3362 0.4878
P ×2 at 0.0000 0.1823 0.0181
Se ×2 at 0.0000 0.1809 0.6625
Se ×2 at 0.0000 0.8626 0.1402
S ×4 at 0.2312 0.3367 0.1254
Volume 149.4 Å³ per formula unit, formation energy -0.327 eV/atom

### TlCuPS3
Space group P2_1/c (No. 14), 24 atoms in the conventional cell
Cell: a = 7.173 Å, b = 8.933 Å, c = 10.799 Å, β = 130.84 °
Tl ×4 at 0.2015 0.4787 0.7647
Cu ×4 at 0.4187 0.1627 0.7336
P ×4 at 0.5717 0.3959 0.5733
S ×4 at 0.7308 0.2794 0.5013
S ×4 at 0.1855 0.9652 0.6923
S ×4 at 0.2672 0.2875 0.5061
Volume 130.9 Å³ per formula unit, formation energy -0.421 eV/atom

### CuVP2S6
Space group P1 (No. 1), 10 atoms in the conventional cell
Cell: a = 5.941 Å, b = 5.960 Å, c = 6.682 Å, α = 81.80 °, β = 73.28 °, γ = 60.53 °
V ×1 at 0.3465 0.3469 0.9861
Cu ×1 at 0.6003 0.6622 0.2023
P ×1 at 0.0526 0.0022 0.8279
P ×1 at 0.9483 0.9948 0.1662
S ×1 at 0.5699 0.2974 0.2591
S ×1 at 0.0916 0.3238 0.7630
S ×1 at 0.7422 0.0176 0.7510
S ×1 at 0.2259 0.0419 0.2505
S ×1 at 0.9606 0.6500 0.2594
S ×1 at 0.3981 0.6611 0.7466
Volume 197.3 Å³ per formula unit, formation energy -0.508 eV/atom

### Cu7PSe6
Space group Pna2_1 (No. 33), 56 atoms in the conventional cell
Cell: a = 14.302 Å, b = 7.088 Å, c = 10.050 Å
Cu ×4 at 0.2353 0.4635 0.9996
Cu ×4 at 0.7700 0.4133 0.0471
Cu ×4 at 0.2915 0.7728 0.7452
Cu ×4 at 0.9643 0.0879 0.0862
Cu ×4 at 0.5528 0.9385 0.9280
Cu ×4 at 0.8530 0.0227 0.3654
Cu ×4 at 0.3768 0.8210 0.2717
P ×4 at 0.1241 0.7540 0.2505
Se ×4 at 0.0018 0.7546 0.1173
Se ×4 at 0.2504 0.2529 0.6233
Se ×4 at 0.3768 0.5066 0.8762
Se ×4 at 0.8810 0.5032 0.8737
Se ×4 at 0.1245 0.7134 0.7329
Se ×4 at 0.3861 0.7362 0.5069
Volume 254.7 Å³ per formula unit, formation energy -0.240 eV/atom

### Cu7PSe6
Space group P2_12_12_1 (No. 19), 56 atoms in the conventional cell
Cell: a = 10.032 Å, b = 10.088 Å, c = 10.091 Å
Cu ×4 at 0.4703 0.7435 0.7330
Cu ×4 at 0.7296 0.7492 0.0280
Cu ×4 at 0.8588 0.8249 0.5121
Cu ×4 at 0.5212 0.8396 0.1714
Cu ×4 at 0.1093 0.8782 0.5926
Cu ×4 at 0.3178 0.9653 0.8338
Cu ×4 at 0.8062 0.9754 0.3079
P ×4 at 0.9918 0.9976 0.0019
Se ×4 at 0.2337 0.7512 0.7369
Se ×4 at 0.8728 0.8644 0.8783
Se ×4 at 0.6375 0.8749 0.6234
Se ×4 at 0.3793 0.8830 0.3687
Se ×4 at 0.1223 0.8851 0.1367
Se ×4 at 0.5144 0.9735 0.9743
Volume 255.3 Å³ per formula unit, formation energy -0.236 eV/atom

### CuSi2P3
Space group P1 (No. 1), 12 atoms in the conventional cell
Cell: a = 3.627 Å, b = 6.502 Å, c = 9.680 Å, α = 108.23 °, β = 100.36 °, γ = 90.69 °
Cu ×1 at 0.7426 0.2530 0.4890
Cu ×1 at 0.5754 0.4257 0.1548
Si ×1 at 0.0898 0.9262 0.1790
Si ×1 at 0.4011 0.5803 0.8058
Si ×1 at 0.2455 0.7501 0.4912
Si ×1 at 0.9048 0.0828 0.8162
P ×1 at 0.6211 0.1364 0.2366
P ×1 at 0.2834 0.4626 0.5655
P ×1 at 0.1226 0.6302 0.2446
P ×1 at 0.9605 0.7966 0.9164
P ×1 at 0.7877 0.9672 0.5704
P ×1 at 0.4530 0.3013 0.9056
Volume 106.4 Å³ per formula unit, formation energy -0.174 eV/atom

### Cu2SiP4
Space group I4_1/a (No. 88), 56 atoms in the conventional cell, origin choice 2
Cell: a = 13.959 Å, c = 4.574 Å
Cu ×16 at 0.6398 0.5087 0.6856
Si ×8 at 0.5000 0.5000 0.0000
P ×16 at 0.3482 0.8327 0.5769
P ×16 at 0.1101 0.7683 0.5707
Volume 111.4 Å³ per formula unit, formation energy 0.247 eV/atom

### Cu4SiP8
Space group I4_1/a (No. 88), 52 atoms in the conventional cell, origin choice 2
Cell: a = 12.138 Å, c = 5.718 Å
Cu ×16 at 0.0100 0.0481 0.1911
Si ×4 at 0.0000 0.7500 0.3750
P ×16 at 0.9127 0.3658 0.8680
P ×16 at 0.2279 0.5958 0.3532
Volume 210.6 Å³ per formula unit, formation energy -0.177 eV/atom